Crystal structures (computed, ±1.2 kcal/mol per atom)

SrPdAs
Space group P6_3/mmc (No. 194), 6 atoms in the conventional cell
Cell: a = 4.258 Å, c = 8.840 Å
Sr ×2; neighbours 6 As at 3.31 Å, 6 Pd at 3.31 Å, 8 Sr at 4.26–4.42 Å
As ×2; neighbours 3 Pd at 2.46 Å, 6 Sr at 3.31 Å
Pd ×2; neighbours 3 As at 2.46 Å, 6 Sr at 3.31 Å
Volume 69.4 Å³ per formula unit, formation energy -71 kcal/mol
Same arrangement of atoms: BaCuP, EuPtP, BaHgSn

Er2TeO6
Space group P4_2/mnm (No. 136), 18 atoms in the conventional cell
Cell: a = 4.908 Å, c = 9.929 Å
Er ×4; neighbours 6 O at 2.21–2.27 Å
Te ×2; neighbours 6 O at 1.92 Å
O ×8; neighbours 1 Te at 1.92 Å, 2 Er at 2.21–2.27 Å
O ×4; neighbours 1 Te at 1.92 Å, 2 Er at 2.25 Å
Volume 119.6 Å³ per formula unit, formation energy -581 kcal/mol
Same arrangement of atoms: Li2PdF6, Y2TeO6, Ho2TeO6, CoSb2O6

TbRh4B4
Space group P4_2/nmc (No. 137), 18 atoms in the conventional cell
Cell: a = 5.294 Å, c = 7.396 Å
Tb ×2; neighbours 12 Rh at 2.94–3.15 Å, 12 B at 3.01–3.13 Å
B ×8; neighbours 1 B at 1.80 Å, 5 Rh at 2.19–2.22 Å, 3 Tb at 3.01–3.13 Å
Rh ×8; neighbours 5 B at 2.19–2.22 Å, 6 Rh at 2.64–3.07 Å, 3 Tb at 2.94–3.15 Å
Volume 103.7 Å³ per formula unit, formation energy -120 kcal/mol
Same arrangement of atoms: ErRh4B4, DyRh4B4, ErIr4B4, YCo4B4

CsMoP2O8
Space group P2_1/c (No. 14), 48 atoms in the conventional cell
Cell: a = 5.126 Å, b = 11.647 Å, c = 12.921 Å, β = 111.34 °
Cs ×4; neighbours 14 O at 3.09–3.82 Å
Mo ×4; neighbours 6 O at 1.67–2.21 Å
P ×4; neighbours 4 O at 1.48–1.60 Å
P ×4; neighbours 4 O at 1.50–1.59 Å
O ×4; neighbours 1 Mo at 1.67 Å, 3 Cs at 3.34–3.80 Å
O ×4; neighbours 1 P at 1.54 Å, 1 Mo at 2.02 Å, 2 Cs at 3.33–3.74 Å
O ×4; neighbours 1 P at 1.52 Å, 1 Mo at 1.99 Å, 1 Cs at 3.31 Å
O ×4; neighbours 1 P at 1.51 Å, 1 Mo at 2.00 Å
O ×4; neighbours 1 P at 1.52 Å, 1 Mo at 2.05 Å, 1 Cs at 3.72 Å
O ×4; neighbours 1 P at 1.50 Å, 1 Mo at 2.21 Å, 2 Cs at 3.30–3.48 Å
O ×4; neighbours 1 P at 1.48 Å, 3 Cs at 3.09–3.16 Å
O ×4; neighbours 2 P at 1.59 Å, 2 Cs at 3.45–3.82 Å
Volume 179.6 Å³ per formula unit, formation energy -666 kcal/mol

Crystal structures (±0.05 eV per atom)

YNiGa2
Space group Cmcm (No. 63), 16 atoms in the conventional cell
Cell: a = 4.098 Å, b = 10.038 Å, c = 6.613 Å
Y ×4 at 0.0000 0.0719 0.7500; neighbours 5 Ni at 2.83–3.59 Å, 10 Ga at 2.96–3.25 Å, 4 Y at 3.61–4.10 Å
Ga ×8 at 0.0000 0.3560 0.9462; neighbours 3 Ni at 2.49–2.51 Å, 4 Ga at 2.59–3.04 Å, 5 Y at 2.96–3.25 Å
Ni ×4 at 0.5000 0.2900 0.7500; neighbours 6 Ga at 2.49–2.51 Å, 5 Y at 2.83–3.59 Å
Volume 68.0 Å³ per formula unit, formation energy -2.90 eV per formula unit

MgLaAu2
Space group Fm-3m (No. 225), 16 atoms in the conventional cell
Cell: a = 7.105 Å
La ×4 at 0.0000 0.0000 0.5000; neighbours 8 Au at 3.08 Å, 6 Mg at 3.55 Å, 12 La at 5.02 Å
Mg ×4 at 0.5000 0.5000 0.0000; neighbours 8 Au at 3.08 Å, 6 La at 3.55 Å
Au ×8 at 0.7500 0.2500 0.2500; neighbours 4 La at 3.08 Å, 4 Mg at 3.08 Å
Volume 89.7 Å³ per formula unit, formation energy -2.55 eV per formula unit

InH3O3
Space group R-3 (No. 148), 84 atoms in the conventional cell
Cell: a = 11.257 Å, c = 6.818 Å
In ×9 at 0.1667 0.8333 0.8333; neighbours 6 O at 2.14–2.18 Å
In ×3 at 0.0000 0.0000 0.5000; neighbours 6 O at 2.15 Å
H ×18 at 0.0234 0.4240 0.1510; neighbours 1 O at 0.98 Å
H ×18 at 0.8583 0.4522 0.0960; neighbours 1 O at 0.98 Å
O ×18 at 0.9398 0.3856 0.2309; neighbours 1 H at 0.98 Å, 2 In at 2.15–2.18 Å
O ×18 at 0.8213 0.4960 0.0096; neighbours 1 H at 0.98 Å, 2 In at 2.14 Å
Volume 62.4 Å³ per formula unit, formation energy -10.07 eV per formula unit

Li3NbS4
Space group I-43m (No. 217), 64 atoms in the conventional cell
Cell: a = 10.212 Å
Li ×24 at 0.3698 0.8692 0.3698; neighbours 6 S at 2.55–2.71 Å
Nb ×8 at 0.3586 0.6414 0.6414; neighbours 6 S at 2.31–2.64 Å
S ×24 at 0.3796 0.8659 0.6204; neighbours 1 Nb at 2.31 Å, 5 Li at 2.55–2.71 Å
S ×8 at 0.1139 0.8861 0.8861; neighbours 3 Li at 2.62 Å, 3 Nb at 2.64 Å
Volume 133.1 Å³ per formula unit, formation energy -10.65 eV per formula unit

Ba3Zr2O7
Space group I4/mmm (No. 139), 24 atoms in the conventional cell
Cell: a = 4.180 Å, c = 21.743 Å
Ba ×2 at 0.0000 0.0000 0.0000; neighbours 12 O at 2.96 Å
Ba ×4 at 0.0000 0.0000 0.8141; neighbours 9 O at 2.63–2.96 Å
Zr ×4 at 0.0000 0.0000 0.5972; neighbours 6 O at 2.09–2.11 Å
O ×8 at 0.0000 0.5000 0.5961; neighbours 2 Zr at 2.09 Å, 4 Ba at 2.86–2.96 Å
O ×2 at 0.5000 0.5000 0.0000; neighbours 2 Zr at 2.11 Å, 4 Ba at 2.96 Å
O ×4 at 0.0000 0.0000 0.6932; neighbours 1 Zr at 2.09 Å, 5 Ba at 2.63–2.96 Å
Volume 189.9 Å³ per formula unit, formation energy -42.73 eV per formula unit

TiFeCoAl
Space group F-43m (No. 216), 16 atoms in the conventional cell
Cell: a = 5.811 Å
Ti ×4 at 0.0000 0.5000 0.5000; neighbours 4 Co at 2.52 Å, 4 Fe at 2.52 Å, 6 Al at 2.91 Å
Al ×4 at 0.0000 0.5000 0.0000; neighbours 4 Fe at 2.52 Å, 4 Co at 2.52 Å, 6 Ti at 2.91 Å
Fe ×4 at 0.7500 0.7500 0.2500; neighbours 4 Al at 2.52 Å, 4 Ti at 2.52 Å, 6 Co at 2.91 Å
Co ×4 at 0.2500 0.7500 0.2500; neighbours 4 Al at 2.52 Å, 4 Ti at 2.52 Å, 6 Fe at 2.91 Å
Volume 49.0 Å³ per formula unit, formation energy -2.15 eV per formula unit